Relaxed crystal structures (calculated, from a machine-learned potential, ±1.2 kcal/mol per atom)

### BaNb2O6
Space group C222_1 (No. 20), 72 atoms in the conventional cell
Cell: a = 7.786 Å, b = 12.192 Å, c = 10.253 Å
Ba ×4 at 0.5000 0.0729 0.2500; neighbours 12 O at 2.72–3.16 Å
Ba ×4 at 0.5000 0.3723 0.7500; neighbours 10 O at 2.77–3.02 Å
Nb ×8 at 0.2705 0.8564 0.4225; neighbours 6 O at 1.83–2.17 Å
Nb ×8 at 0.7730 0.1380 0.5718; neighbours 6 O at 1.83–2.20 Å
O ×8 at 0.4999 0.6193 0.9662; neighbours 2 Nb at 1.83–2.17 Å, 1 Ba at 2.91 Å
O ×8 at 0.7190 0.7993 0.6094; neighbours 2 Nb at 1.97–2.05 Å, 2 Ba at 2.72–2.77 Å
O ×8 at 0.5012 0.1601 0.8843; neighbours 2 Nb at 1.83–2.20 Å, 2 Ba at 2.93–3.16 Å
O ×4 at 0.3043 0.0000 0.5000; neighbours 2 Nb at 1.94 Å, 2 Ba at 3.11 Å
O ×8 at 0.7860 0.0792 0.7502; neighbours 2 Nb at 1.97–1.98 Å, 2 Ba at 2.90–3.02 Å
O ×4 at 0.3123 0.0000 0.0000; neighbours 2 Nb at 1.95 Å, 2 Ba at 3.08 Å
O ×8 at 0.2815 0.2035 0.3916; neighbours 2 Nb at 1.97–2.04 Å, 2 Ba at 2.75–2.79 Å
Volume 121.7 Å³ per formula unit, formation energy -644 kcal/mol

---

### Li2GeN2
Space group P2_1/c (No. 14), 20 atoms in the conventional cell
Cell: a = 5.497 Å, b = 6.592 Å, c = 5.487 Å, β = 91.99 °
Li ×4 at 0.1877 0.4025 0.0921; neighbours 4 N at 1.96–2.55 Å
Li ×4 at 0.4447 0.1623 0.2708; neighbours 5 N at 2.21–2.37 Å
Ge ×4 at 0.8499 0.3619 0.4257; neighbours 4 N at 1.85–1.92 Å, 1 Ge at 2.57 Å
N ×4 at 0.2710 0.8511 0.3947; neighbours 2 Ge at 1.85 Å, 5 Li at 2.01–2.55 Å
N ×4 at 0.1979 0.3780 0.4489; neighbours 2 Ge at 1.87–1.92 Å, 4 Li at 1.96–2.22 Å
Volume 49.7 Å³ per formula unit, formation energy -61 kcal/mol

Relaxed crystal structure (±5 kJ/mol per atom)

C9H29BNPSi2
Space group Cmc2_1 (No. 36), 172 atoms in the conventional cell
Cell: a = 14.447 Å, b = 10.151 Å, c = 10.667 Å
Si ×8 at 0.1239 0.9087 0.1605
B ×4 at 0.5000 0.1476 0.0860
P ×4 at 0.5000 0.3417 0.0535
H ×8 at 0.2903 0.9012 0.1072
H ×8 at 0.2221 0.9152 0.9695
H ×8 at 0.7335 0.2617 0.0456
H ×8 at 0.5742 0.6141 0.2638
H ×8 at 0.6027 0.6469 0.1050
H ×8 at 0.1912 0.1241 0.2174
H ×8 at 0.2050 0.8643 0.3601
H ×8 at 0.6438 0.2228 0.3115
H ×8 at 0.5841 0.3567 0.3813
H ×8 at 0.4384 0.8997 0.0394
H ×4 at 0.5000 0.8666 0.8981
H ×8 at 0.4150 0.1991 0.8587
H ×8 at 0.3559 0.0687 0.9359
H ×8 at 0.4179 0.0364 0.7943
H ×8 at 0.5697 0.1132 0.1398
C ×8 at 0.2269 0.8675 0.0610
C ×8 at 0.1224 0.0910 0.1882
C ×8 at 0.6404 0.3299 0.3179
C ×4 at 0.5000 0.9227 0.9851
C ×8 at 0.4164 0.0945 0.8803
N ×4 at 0.5000 0.0654 0.9557
Volume 391.1 Å³ per formula unit, formation energy -839 kJ/mol